## Relaxed crystal structures (calculated, from a machine-learned potential, ±0.03 eV/atom)

### CdY4Mo3O16
Space group Pn-3 (No. 201), 96 atoms in the conventional cell, origin choice 2
Cell: a = 10.662 Å
Y ×12 at 0.7500 0.5129 0.7500
Y ×4 at 0.5000 0.0000 0.0000
Cd ×4 at 0.0000 0.5000 0.5000
Mo ×12 at 0.2500 0.4995 0.7500
O ×24 at 0.9163 0.8313 0.3702
O ×24 at 0.6389 0.3274 0.0947
O ×8 at 0.8821 0.6179 0.6179
O ×8 at 0.3788 0.1212 0.1212
Volume 303.0 Å³ per formula unit, formation energy -2.874 eV/atom

---

### CdMo6S8
Space group R-3 (No. 148), 45 atoms in the conventional cell
Cell: a = 9.292 Å, c = 10.798 Å
Cd ×3 at 0.6667 0.3333 0.3333
Mo ×18 at 0.9823 0.8245 0.6047
S ×6 at 0.0000 0.0000 0.7744
S ×18 at 0.0389 0.3218 0.5860
Volume 269.1 Å³ per formula unit, formation energy -0.750 eV/atom


## Relaxed crystal structures (±1.2 kcal/mol per atom)

### CdMo6Se8
Space group R-3 (No. 148), 45 atoms in the conventional cell
Cell: a = 9.600 Å, c = 11.335 Å
Cd ×3 at 0.3333 0.6667 0.6667
Mo ×18 at 0.9812 0.8293 0.5988
Se ×6 at 0.0000 0.0000 0.7727
Se ×18 at 0.0429 0.3310 0.5861
Volume 301.6 Å³ per formula unit, formation energy -199 kcal/mol

---

### Cd2Mo15Se19
Space group C2/c (No. 15), 144 atoms in the conventional cell
Cell: a = 16.422 Å, b = 9.360 Å, c = 20.281 Å, β = 105.48 °
Cd ×8 at 0.3763 0.7529 0.3851
Mo ×8 at 0.3461 0.8446 0.0592
Mo ×8 at 0.2781 0.5907 0.0579
Mo ×8 at 0.6845 0.3184 0.0601
Mo ×8 at 0.5452 0.8209 0.6350
Mo ×8 at 0.4560 0.5865 0.6350
Mo ×8 at 0.3847 0.8391 0.6351
Mo ×4 at 0.5000 0.9150 0.7500
Mo ×8 at 0.5820 0.6656 0.7499
Se ×8 at 0.4318 0.6237 0.0464
Se ×8 at 0.6198 0.0633 0.0485
Se ×8 at 0.7461 0.5650 0.0490
Se ×8 at 0.4876 0.0733 0.6453
Se ×8 at 0.6144 0.5519 0.6456
Se ×8 at 0.2941 0.6201 0.6458
Se ×4 at 0.5000 0.4310 0.7500
Se ×8 at 0.3431 0.9076 0.7502
Se ×8 at 0.3036 0.7551 0.1625
Se ×8 at 0.4281 0.7492 0.5323
Volume 751.1 Å³ per formula unit, formation energy -435 kcal/mol

---

### Cd3N2
Space group Ia-3 (No. 206), 80 atoms in the conventional cell
Cell: a = 10.789 Å
Cd ×48 at 0.6027 0.1549 0.8776
N ×24 at 0.2500 0.9699 0.0000
N ×8 at 0.2500 0.7500 0.2500
Volume 78.5 Å³ per formula unit, formation energy 55 kcal/mol

---

### CdN
Space group P6_3/mmc (No. 194), 4 atoms in the conventional cell
Cell: a = 3.256 Å, c = 5.812 Å
Cd ×2 at 0.0000 0.0000 0.0000
N ×2 at 0.6667 0.3333 0.7500
Volume 26.7 Å³ per formula unit, formation energy 52 kcal/mol

---

### CdN6
Space group Pbca (No. 61), 56 atoms in the conventional cell
Cell: a = 6.322 Å, b = 16.005 Å, c = 7.838 Å
Cd ×8 at 0.0753 0.3962 0.0771
N ×8 at 0.8274 0.7897 0.1234
N ×8 at 0.2615 0.3466 0.3085
N ×8 at 0.4084 0.0844 0.4438
N ×8 at 0.0729 0.9404 0.8060
N ×8 at 0.0806 0.2362 0.4408
N ×8 at 0.4484 0.0338 0.1644
Volume 99.1 Å³ per formula unit, formation energy 103 kcal/mol

---

### NaCdN
Space group P6_3mc (No. 186), 6 atoms in the conventional cell
Cell: a = 3.766 Å, c = 8.379 Å
Na ×2 at 0.6667 0.3333 0.7558
Cd ×2 at 0.0000 0.0000 0.5243
N ×2 at 0.3333 0.6667 0.5645
Volume 51.5 Å³ per formula unit, formation energy 21 kcal/mol